# Crystal structures (calculated, from a machine-learned potential, ±0.05 eV/atom)

Ca2Ge
Space group Pnma (No. 62), 12 atoms in the conventional cell
Cell: a = 7.683 Å, b = 4.810 Å, c = 9.020 Å
Ca ×4 at 0.3483 0.7500 0.0734
Ca ×4 at 0.4796 0.7500 0.6762
Ge ×4 at 0.7457 0.7500 0.1063
Volume 83.3 Å³ per formula unit, formation energy -0.642 eV/atom

KAsSe2
Space group Cc (No. 9), 32 atoms in the conventional cell
Cell: a = 7.710 Å, b = 10.423 Å, c = 12.537 Å, β = 107.51 °
K ×4 at 0.0794 0.9759 0.2620
K ×4 at 0.3755 0.2290 0.4972
As ×4 at 0.4814 0.0940 0.1757
As ×4 at 0.8038 0.1785 0.4426
Se ×4 at 0.7798 0.7432 0.2081
Se ×4 at 0.4727 0.1207 0.9794
Se ×4 at 0.5306 0.5276 0.5017
Se ×4 at 0.7747 0.2025 0.2433
Volume 120.1 Å³ per formula unit, formation energy -0.697 eV/atom

BiH18C3S3O18F9
Space group P6_3/m (No. 176), 104 atoms in the conventional cell
Cell: a = 13.806 Å, c = 7.188 Å
Bi ×2 at 0.6667 0.3333 0.2500
H ×12 at 0.8691 0.5044 0.0353
H ×12 at 0.7663 0.4892 0.9228
H ×12 at 0.6455 0.5482 0.1413
C ×6 at 0.0037 0.7768 0.2500
S ×6 at 0.0559 0.6783 0.2500
O ×12 at 0.7923 0.4500 0.0026
O ×6 at 0.6576 0.5141 0.2500
O ×12 at 0.0115 0.6147 0.0804
O ×6 at 0.1762 0.7496 0.2500
F ×6 at 0.8927 0.7204 0.2500
F ×12 at 0.0395 0.8409 0.1000
Volume 593.3 Å³ per formula unit, formation energy -1.325 eV/atom

TbWClO4
Space group C2/m (No. 12), 28 atoms in the conventional cell
Cell: a = 10.252 Å, b = 7.273 Å, c = 6.850 Å, β = 107.20 °
Tb ×4 at 0.7788 0.0000 0.8885
W ×4 at 0.6367 0.0000 0.2680
Cl ×4 at 0.9903 0.0000 0.2376
O ×4 at 0.7038 0.0000 0.5349
O ×4 at 0.5432 0.0000 0.8022
O ×8 at 0.3003 0.8107 0.8458
Volume 122.0 Å³ per formula unit, formation energy -2.769 eV/atom

MgSi
Space group P1 (No. 1), 12 atoms in the conventional cell
Cell: a = 4.330 Å, b = 5.618 Å, c = 10.030 Å, α = 100.93 °, β = 92.36 °, γ = 110.29 °
Mg ×1 at 0.4663 0.8554 0.8446
Mg ×1 at 0.8999 0.8063 0.3172
Mg ×1 at 0.7420 0.5888 0.6110
Mg ×1 at 0.0199 0.1910 0.6843
Mg ×1 at 0.1987 0.4111 0.3896
Mg ×1 at 0.6410 0.1491 0.1528
Si ×1 at 0.6731 0.4399 0.8513
Si ×1 at 0.5819 0.1405 0.4232
Si ×1 at 0.2720 0.5585 0.1506
Si ×1 at 0.9743 0.7893 0.0393
Si ×1 at 0.1792 0.2055 0.9616
Si ×1 at 0.3518 0.8646 0.5742
Volume 37.2 Å³ per formula unit, formation energy 0.055 eV/atom

Na4Zn2Y2SiS5O24
Space group P1 (No. 1), 114 atoms in the conventional cell
Cell: a = 8.882 Å, b = 8.884 Å, c = 21.923 Å, α = 87.76 °, β = 88.69 °, γ = 60.85 °
Na: neighbours 5 to 9 O at 2.23–3.03 Å
Y: neighbours 6 to 8 O at 2.11–3.18 Å
Zn: neighbours 4 to 6 O at 1.85–2.35 Å
Si: neighbours 4 O at 1.60–1.65 Å
S: neighbours 4 O at 1.43–1.53 Å
O: neighbours 0 to 1 S at 1.43–1.53 Å, 0 to 1 Zn at 1.85–2.35 Å, 0 to 3 Na at 2.23–3.03 Å, 0 to 2 Y at 2.11–3.18 Å, 0 to 1 Si at 1.60–1.65 Å
Volume 503.2 Å³ per formula unit, formation energy -2.249 eV/atom